Isostructural QMg6BiO8, Q = Li, Na and K, P4/mmm (No. 123) (computed, ±0.03 eV/atom)

| compound | a (Å) | c (Å) | formation energy (eV/atom) |
| --- | --- | --- | --- |
| LiMg6BiO8 | 4.374 | 8.726 | -2.528 |
| NaMg6BiO8 | 4.411 | 8.873 | -2.454 |
| KMg6BiO8 | 4.527 | 9.066 | -2.249 |